Crystal structure (computed, ±0.03 eV per atom)

MgNi4Sb4S4
Space group P1 (No. 1), 13 atoms in the conventional cell
Cell: a = 6.143 Å, b = 6.258 Å, c = 6.286 Å, α = 80.84 °, β = 83.09 °, γ = 84.41 °
Mg ×1; neighbours 2 S at 2.37 Å, 1 Sb at 2.69 Å
Ni ×1; neighbours 2 S at 2.22–2.31 Å, 2 Sb at 2.44–2.52 Å
Ni ×1; neighbours 2 S at 2.27–2.33 Å, 3 Sb at 2.56–2.65 Å
Ni ×1; neighbours 2 S at 2.27–2.29 Å, 3 Sb at 2.58–2.67 Å
Ni ×1; neighbours 3 S at 2.32–2.42 Å, 3 Sb at 2.53–2.64 Å
Sb ×1; neighbours 1 S at 2.56 Å, 3 Ni at 2.64–2.67 Å
Sb ×1; neighbours 2 Ni at 2.53–2.63 Å, 1 S at 2.55 Å, 1 Sb at 3.13 Å
Sb ×1; neighbours 3 Ni at 2.52–2.57 Å, 1 S at 2.57 Å
Sb ×1; neighbours 3 Ni at 2.44–2.58 Å, 1 Mg at 2.69 Å, 1 Sb at 3.13 Å
S ×1; neighbours 2 Ni at 2.27–2.42 Å, 1 Sb at 2.56 Å
S ×1; neighbours 2 Ni at 2.22–2.32 Å, 1 Sb at 2.55 Å
S ×1; neighbours 2 Ni at 2.33 Å, 1 Mg at 2.37 Å, 1 Sb at 2.57 Å
S ×1; neighbours 3 Ni at 2.27–2.31 Å, 1 Mg at 2.38 Å
Volume 236.1 Å³ per formula unit, formation energy -3.75 eV per formula unit